# Relaxed crystal structures (computed, ±3 kJ/mol per atom)

Ca2Bi2O5
Space group Pbam (No. 55), 18 atoms in the conventional cell
Cell: a = 6.459 Å, b = 10.011 Å, c = 4.375 Å
Ca ×4 at 0.1479 0.3633 0.5000
Bi ×4 at 0.2081 0.1068 0.0000
O ×2 at 0.5000 0.0000 0.0000
O ×4 at 0.1822 0.8013 0.0000
O ×4 at 0.2169 0.6175 0.5000
Volume 141.4 Å³ per formula unit, formation energy -1711 kJ/mol

K2NaYBr6
Space group Fm-3m (No. 225), 40 atoms in the conventional cell
Cell: a = 11.094 Å
K ×8 at 0.2500 0.7500 0.2500
Na ×4 at 0.5000 0.0000 0.0000
Y ×4 at 0.5000 0.5000 0.0000
Br ×24 at 0.2474 0.0000 0.0000
Volume 341.3 Å³ per formula unit, formation energy -1933 kJ/mol

K4MgCu3F12
Space group Cmmm (No. 65), 40 atoms in the conventional cell
Cell: a = 7.948 Å, b = 8.287 Å, c = 7.865 Å
K ×8 at 0.2500 0.2500 0.7484
Mg ×2 at 0.5000 0.5000 0.5000
Cu ×2 at 0.5000 0.0000 0.0000
Cu ×2 at 0.5000 0.5000 0.0000
Cu ×2 at 0.5000 0.0000 0.5000
F ×4 at 0.7363 0.5000 0.0000
F ×4 at 0.7471 0.0000 0.5000
F ×4 at 0.5000 0.2665 0.5000
F ×4 at 0.5000 0.7741 0.0000
F ×4 at 0.5000 0.5000 0.7539
F ×4 at 0.5000 0.0000 0.2588
Volume 259.0 Å³ per formula unit, formation energy -5207 kJ/mol

SbAs3Se4F6
Space group P2_1/m (No. 11), 28 atoms in the conventional cell
Cell: a = 6.178 Å, b = 9.442 Å, c = 10.482 Å, β = 92.63 °
Sb ×2 at 0.9988 0.7500 0.3316
As ×2 at 0.4353 0.2500 0.0145
As ×4 at 0.5147 0.1193 0.3474
Se ×4 at 0.3514 0.0592 0.1502
Se ×2 at 0.1614 0.7500 0.7199
Se ×2 at 0.1827 0.7500 0.9409
F ×2 at 0.2228 0.7500 0.2150
F ×4 at 0.1512 0.6105 0.4279
F ×4 at 0.1459 0.3912 0.7651
F ×2 at 0.7797 0.7500 0.4501
Volume 305.4 Å³ per formula unit, formation energy -1771 kJ/mol

---

# Crystal structures of CaMg6BiO8 (±7 meV/atom)

1) Pm, 199.5 Å³ per formula unit, energy above the lowest 0 meV/atom
   Ca: 5 O at 2.21–2.44 Å
   Mg: 5 to 6 O at 2.00–2.38 Å
   Bi: 3 O at 2.19–2.23 Å
   O: 0 to 6 Mg at 2.00–2.38 Å, 0 to 2 Ca at 2.21–2.44 Å, 0 to 2 Bi at 2.19–2.23 Å

2) P4/mmm, 184.4 Å³ per formula unit, energy above the lowest 226 meV/atom
   Ca: 6 O at 2.15–2.27 Å
   Mg: 6 O at 2.17–2.31 Å
   Bi: 6 O at 2.27–2.32 Å
   O: 0 to 2 Ca at 2.15–2.27 Å, 4 to 6 Mg at 2.17–2.31 Å, 0 to 2 Bi at 2.27–2.32 Å

---

# Crystal structures of CaMg14Bi (±10 kJ/mol)

1) Amm2, 382.9 Å³ per formula unit, relative energy 0.0 kJ/mol
   Ca: 2 Bi at 3.18 Å, 10 Mg at 3.25–3.34 Å
   Mg: 8 to 12 Mg at 3.12–3.34 Å, 0 to 2 Bi at 3.19–3.33 Å, 0 to 2 Ca at 3.25–3.34 Å
   Bi: 2 Ca at 3.18 Å, 10 Mg at 3.19–3.33 Å

2) P-6m2, 386.3 Å³ per formula unit, relative energy 43.5 kJ/mol
   Ca: 12 Mg at 3.26–3.30 Å
   Mg: 10 to 12 Mg at 3.18–3.35 Å, 0 to 2 Ca at 3.26–3.30 Å, 0 to 2 Bi at 3.21–3.26 Å
   Bi: 12 Mg at 3.21–3.26 Å